# MgCo4Sb2O12 polymorphs (calculated, ±12 kJ/mol)

a) Cm, 201.4 Å³ per formula unit, relative energy 33.1 kJ/mol; a = 5.004 Å, b = 8.645 Å, c = 9.315 Å, β = 90.7 °
   Mg: 6 O at 2.09–2.17 Å
   Co: 6 O at 1.89–1.99 Å
   Sb: 6 O at 1.94–2.07 Å
   O: 2 Co at 1.89–1.99 Å, 1 Sb at 1.94–2.07 Å, 0 to 1 Mg at 2.09–2.17 Å
b) P1, 202.6 Å³ per formula unit, relative energy 0.0 kJ/mol; a = 5.008 Å, b = 5.008 Å, c = 9.455 Å, α = 85.2 °, β = 80.2 °, γ = 60.1 °
   Mg: 6 O at 2.08–2.14 Å
   Co: 6 O at 1.89–2.00 Å
   Sb: 6 O at 1.94–2.06 Å
   O: 2 Co at 1.89–2.00 Å, 1 Sb at 1.94–2.06 Å, 0 to 1 Mg at 2.08–2.14 Å